## Crystal structures (calculated, machine-learned potential, ±0.05 eV per atom)

NdTmIn2
Space group Fm-3m (No. 225), 16 atoms in the conventional cell
Cell: a = 7.498 Å
Nd ×4 at 0.5000 0.5000 0.0000; neighbours 8 In at 3.25 Å, 6 Tm at 3.75 Å
Tm ×4 at 0.0000 0.0000 0.5000; neighbours 8 In at 3.25 Å, 6 Nd at 3.75 Å
In ×8 at 0.2500 0.2500 0.2500; neighbours 4 Tm at 3.25 Å, 4 Nd at 3.25 Å
Volume 105.4 Å³ per formula unit, formation energy -2.35 eV per formula unit
Same arrangement of atoms: GdErZn2, DyLuHg2, GdDyTl2, ScTiZn2

---

NdZnIn
Space group P6_3mc (No. 186), 6 atoms in the conventional cell
Cell: a = 4.667 Å, c = 7.494 Å
Nd ×2 at 0.0000 0.0000 0.0066; neighbours 6 Zn at 3.10–3.49 Å, 6 In at 3.18–3.39 Å, 8 Nd at 3.75–4.67 Å
Zn ×2 at 0.6667 0.3333 0.2115; neighbours 4 In at 2.75–3.22 Å, 6 Nd at 3.10–3.49 Å
In ×2 at 0.6667 0.3333 0.7819; neighbours 4 Zn at 2.75–3.22 Å, 6 Nd at 3.18–3.39 Å
Volume 70.7 Å³ per formula unit, formation energy -1.78 eV per formula unit
Same arrangement of atoms: LuCuSn, UAuSn, SmCuPb, CeAuPb